Crystal structures (calculated, from a machine-learned potential, ±0.05 eV per atom)

### Li3MnP2O9
Space group P1 (No. 1), 30 atoms in the conventional cell
Cell: a = 6.683 Å, b = 6.996 Å, c = 7.761 Å, α = 88.00 °, β = 64.58 °, γ = 86.22 °
Li ×1 at 0.1323 0.7437 0.8130; neighbours 4 O at 1.85–2.28 Å
Li ×1 at 0.4303 0.6642 0.2673; neighbours 3 O at 1.83–2.02 Å
Li ×1 at 0.5754 0.3052 0.7360; neighbours 5 O at 1.83–2.48 Å
Li ×1 at 0.9349 0.2479 0.1843; neighbours 4 O at 1.83–2.30 Å
Li ×1 at 0.0279 0.4948 0.4700; neighbours 6 O at 1.93–2.42 Å
Li ×1 at 0.7758 0.0101 0.0030; neighbours 6 O at 1.93–2.42 Å
Mn ×1 at 0.4937 0.9996 0.4982; neighbours 6 O at 1.78–1.99 Å
Mn ×1 at 0.9987 0.0049 0.4925; neighbours 6 O at 1.79–1.95 Å
P ×1 at 0.1012 0.2961 0.7412; neighbours 4 O at 1.50–1.58 Å
P ×1 at 0.3860 0.2332 0.1949; neighbours 4 O at 1.49–1.59 Å
P ×1 at 0.6129 0.7810 0.8181; neighbours 4 O at 1.47–1.58 Å
P ×1 at 0.8812 0.7100 0.2574; neighbours 4 O at 1.50–1.58 Å
O ×1 at 0.0065 0.7717 0.3777; neighbours 1 P at 1.58 Å, 1 Mn at 1.87 Å, 1 Li at 2.06 Å
O ×1 at 0.1697 0.1182 0.2581; neighbours 1 P at 1.58 Å, 1 Mn at 1.87 Å, 1 Li at 2.04 Å
O ×1 at 0.9917 0.2029 0.9329; neighbours 1 P at 1.50 Å, 2 Li at 1.85–1.93 Å
O ×1 at 0.3278 0.4239 0.2910; neighbours 1 P at 1.50 Å, 2 Li at 1.83–1.93 Å
O ×1 at 0.5232 0.7680 0.0272; neighbours 1 P at 1.47 Å, 2 Li at 1.83–2.42 Å
O ×1 at 0.0940 0.5110 0.7297; neighbours 1 P at 1.50 Å, 2 Li at 1.85–2.25 Å
O ×1 at 0.2331 0.9136 0.5344; neighbours 2 Mn at 1.78–1.81 Å, 1 Li at 2.28 Å
O ×1 at 0.5472 0.1101 0.2632; neighbours 1 P at 1.59 Å, 1 Mn at 1.85 Å, 1 Li at 2.05 Å
O ×1 at 0.3538 0.2226 0.6409; neighbours 1 P at 1.58 Å, 1 Mn at 1.89 Å, 1 Li at 2.04 Å
O ×1 at 0.6268 0.7680 0.3751; neighbours 1 P at 1.58 Å, 1 Mn at 1.88 Å, 1 Li at 2.02 Å
O ×1 at 0.4460 0.8570 0.7386; neighbours 1 P at 1.55 Å, 1 Mn at 1.99 Å, 1 Li at 2.12 Å
O ×1 at 0.7529 0.0906 0.4698; neighbours 2 Mn at 1.79–1.81 Å, 2 Li at 2.30–2.41 Å
O ×1 at 0.9026 0.4958 0.2635; neighbours 1 P at 1.50 Å, 2 Li at 1.83–2.10 Å
O ×1 at 0.5049 0.2290 0.9824; neighbours 1 P at 1.49 Å, 2 Li at 1.83–2.35 Å
O ×1 at 0.6620 0.5815 0.7148; neighbours 1 P at 1.58 Å, 2 Li at 2.04–2.42 Å
O ×1 at 0.9603 0.8103 0.0682; neighbours 1 P at 1.50 Å, 2 Li at 1.87–2.00 Å
O ×1 at 0.8223 0.8962 0.7428; neighbours 1 P at 1.54 Å, 1 Mn at 1.95 Å, 1 Li at 2.09 Å
O ×1 at 0.9829 0.2390 0.6136; neighbours 1 P at 1.58 Å, 1 Mn at 1.89 Å, 2 Li at 2.04–2.48 Å
Volume 163.5 Å³ per formula unit, formation energy -33.86 eV per formula unit

### Ga2TeO6
Space group P4_2/mnm (No. 136), 18 atoms in the conventional cell
Cell: a = 4.531 Å, c = 8.941 Å
Ga ×4 at 0.0000 0.0000 0.3347; neighbours 6 O at 1.96–1.97 Å
Te ×2 at 0.5000 0.5000 0.5000; neighbours 6 O at 1.91 Å
O ×8 at 0.8071 0.8071 0.8373; neighbours 1 Te at 1.91 Å, 2 Ga at 1.97 Å
O ×4 at 0.3000 0.7000 0.0000; neighbours 1 Te at 1.92 Å, 2 Ga at 1.96 Å
Volume 91.8 Å³ per formula unit, formation energy -16.36 eV per formula unit
Same arrangement of atoms: MnTa2O6, NiSb2O6, Ga2WO6, Ta2VO6

### SrCaLaSbO6
Space group P1 (No. 1), 40 atoms in the conventional cell
Cell: a = 8.318 Å, b = 8.339 Å, c = 8.370 Å, α = 89.22 °, β = 89.80 °, γ = 89.20 °
Sr ×1 at 0.5202 0.0078 0.5067; neighbours 10 O at 2.56–3.27 Å
Sr ×1 at 0.9888 0.5043 0.4996; neighbours 8 O at 2.41–3.28 Å
Sr ×1 at 0.4802 0.4991 0.0077; neighbours 10 O at 2.48–3.25 Å
Sr ×1 at 0.9752 0.4937 0.9909; neighbours 10 O at 2.57–3.33 Å
Ca ×1 at 0.5132 0.9928 0.0037; neighbours 6 O at 2.30–2.96 Å
Ca ×1 at 0.0200 0.9968 0.4599; neighbours 8 O at 2.42–3.05 Å
Ca ×1 at 0.0504 0.9995 0.0012; neighbours 6 O at 2.34–2.74 Å
Ca ×1 at 0.4504 0.5005 0.5037; neighbours 7 O at 2.36–3.13 Å
La ×1 at 0.7483 0.7487 0.2513; neighbours 6 O at 2.33–2.43 Å
La ×1 at 0.2539 0.2515 0.2478; neighbours 6 O at 2.36–2.40 Å
La ×1 at 0.7530 0.2450 0.7488; neighbours 6 O at 2.35–2.38 Å
La ×1 at 0.2469 0.7542 0.7492; neighbours 6 O at 2.31–2.42 Å
Sb ×1 at 0.2514 0.2494 0.7493; neighbours 6 O at 1.97–2.01 Å
Sb ×1 at 0.7478 0.7531 0.7521; neighbours 6 O at 1.98–2.00 Å
Sb ×1 at 0.2513 0.7513 0.2498; neighbours 6 O at 1.96–2.00 Å
Sb ×1 at 0.7506 0.2461 0.2497; neighbours 6 O at 1.97–2.01 Å
O ×1 at 0.2615 0.0238 0.6833; neighbours 1 Sb at 1.97 Å, 1 La at 2.31 Å, 1 Sr at 2.61 Å, 1 Ca at 2.76 Å
O ×1 at 0.6729 0.9771 0.7793; neighbours 1 Sb at 1.98 Å, 1 Ca at 2.30 Å, 1 La at 2.35 Å, 1 Sr at 2.62 Å
O ×1 at 0.2837 0.9773 0.3147; neighbours 1 Sb at 1.99 Å, 1 La at 2.36 Å, 1 Ca at 2.51 Å, 1 Sr at 2.56 Å
O ×1 at 0.6723 0.0228 0.2267; neighbours 1 Sb at 1.99 Å, 1 Ca at 2.31 Å, 1 La at 2.37 Å, 1 Sr at 2.66 Å
O ×1 at 0.0262 0.2206 0.8170; neighbours 1 Sb at 1.97 Å, 1 La at 2.35 Å, 1 Ca at 2.39 Å, 1 Sr at 2.75 Å
O ×1 at 0.9790 0.1808 0.2008; neighbours 1 Sb at 2.01 Å, 2 Ca at 2.34–2.66 Å, 1 La at 2.40 Å, 1 Sr at 3.13 Å
O ×1 at 0.9708 0.7939 0.8295; neighbours 1 Sb at 2.00 Å, 1 Ca at 2.36 Å, 1 La at 2.41 Å, 1 Sr at 2.83 Å
O ×1 at 0.0229 0.8126 0.2200; neighbours 1 Sb at 1.98 Å, 1 La at 2.36 Å, 2 Ca at 2.40–2.54 Å, 1 Sr at 3.33 Å
O ×1 at 0.3141 0.1907 0.9750; neighbours 1 Sb at 2.01 Å, 2 Ca at 2.33–2.74 Å, 1 La at 2.39 Å, 1 Sr at 2.95 Å
O ×1 at 0.2980 0.8144 0.0235; neighbours 1 Sb at 2.00 Å, 2 Ca at 2.35–2.56 Å, 1 La at 2.40 Å, 1 Sr at 3.02 Å
O ×1 at 0.7035 0.2898 0.0224; neighbours 1 Sb at 1.97 Å, 1 La at 2.36 Å, 2 Sr at 2.53–2.86 Å, 1 Ca at 2.96 Å
O ×1 at 0.6842 0.7119 0.9787; neighbours 1 Sb at 1.99 Å, 1 La at 2.37 Å, 2 Sr at 2.48–3.01 Å, 1 Ca at 2.73 Å
O ×1 at 0.2308 0.4787 0.8075; neighbours 1 Sb at 1.98 Å, 1 La at 2.35 Å, 3 Sr at 2.62–3.28 Å, 1 Ca at 3.13 Å
O ×1 at 0.8090 0.5241 0.7297; neighbours 1 Sb at 1.98 Å, 1 La at 2.38 Å, 2 Sr at 2.44–2.60 Å
O ×1 at 0.2113 0.5269 0.1847; neighbours 1 Sb at 1.99 Å, 1 La at 2.37 Å, 3 Sr at 2.57–3.22 Å
O ×1 at 0.8207 0.4722 0.2665; neighbours 1 Sb at 1.99 Å, 1 La at 2.38 Å, 2 Sr at 2.42–2.64 Å
O ×1 at 0.4785 0.2864 0.6925; neighbours 1 Sb at 1.97 Å, 1 La at 2.35 Å, 1 Ca at 2.38 Å, 2 Sr at 2.83–3.20 Å
O ×1 at 0.5259 0.3097 0.3096; neighbours 1 Sb at 2.00 Å, 1 Ca at 2.37 Å, 1 La at 2.38 Å, 2 Sr at 2.99 Å
O ×1 at 0.5249 0.7055 0.6783; neighbours 1 Sb at 2.00 Å, 1 Ca at 2.36 Å, 1 La at 2.42 Å, 2 Sr at 2.88–3.25 Å
O ×1 at 0.4769 0.6899 0.2868; neighbours 1 Sb at 1.96 Å, 1 La at 2.33 Å, 1 Ca at 2.40 Å, 2 Sr at 2.84–3.27 Å
O ×1 at 0.2010 0.3054 0.5210; neighbours 1 Sb at 2.01 Å, 1 La at 2.37 Å, 1 Sr at 2.41 Å, 2 Ca at 2.66–3.05 Å
O ×1 at 0.2078 0.6940 0.4774; neighbours 1 Sb at 1.99 Å, 1 La at 2.36 Å, 1 Sr at 2.43 Å, 2 Ca at 2.57–2.95 Å
O ×1 at 0.8060 0.1959 0.4758; neighbours 1 Sb at 1.99 Å, 1 La at 2.37 Å, 1 Ca at 2.42 Å, 2 Sr at 2.88–3.02 Å
O ×1 at 0.8168 0.8018 0.5276; neighbours 1 Sb at 2.00 Å, 1 Ca at 2.42 Å, 1 La at 2.43 Å, 2 Sr at 2.86–2.99 Å
Volume 145.1 Å³ per formula unit, formation energy -29.07 eV per formula unit

### MgPrIn
Space group P-62m (No. 189), 9 atoms in the conventional cell
Cell: a = 7.677 Å, c = 4.712 Å
Pr ×3 at 0.5714 0.0000 0.0000; neighbours 5 In at 3.28 Å, 6 Mg at 3.45–3.70 Å, 6 Pr at 3.95–4.71 Å
Mg ×3 at 0.2425 0.0000 0.5000; neighbours 4 In at 2.97–3.00 Å, 2 Mg at 3.22 Å, 6 Pr at 3.45–3.70 Å
In ×2 at 0.3333 0.6667 0.5000; neighbours 3 Mg at 2.97 Å, 6 Pr at 3.28 Å
In ×1 at 0.0000 0.0000 0.0000; neighbours 6 Mg at 3.00 Å, 3 Pr at 3.29 Å
Volume 80.2 Å³ per formula unit, formation energy -1.54 eV per formula unit
Same arrangement of atoms: WNiP, LiPrGe, MgNdIn, LiYGe

### Ho2CuZn
Space group Fm-3m (No. 225), 16 atoms in the conventional cell
Cell: a = 6.952 Å
Ho ×8 at 0.7500 0.2500 0.7500; neighbours 4 Zn at 3.01 Å, 4 Cu at 3.01 Å, 6 Ho at 3.48 Å
Zn ×4 at 0.5000 0.0000 0.5000; neighbours 8 Ho at 3.01 Å
Cu ×4 at 0.5000 0.0000 0.0000; neighbours 8 Ho at 3.01 Å
Volume 84.0 Å³ per formula unit, formation energy -1.19 eV per formula unit
Same arrangement of atoms: Ca2CdGe, Ho2AuZn, Ce2CdIn, Ca2TlPb

### Cs2Bi8Se13
Space group P2_1/m (No. 11), 46 atoms in the conventional cell
Cell: a = 13.618 Å, b = 4.140 Å, c = 24.935 Å, β = 96.77 °
Cs ×2 at 0.9170 0.7500 0.3817; neighbours 9 Se at 3.53–3.87 Å
Cs ×2 at 0.2267 0.7500 0.8622; neighbours 9 Se at 3.60–3.79 Å
Bi ×2 at 0.5477 0.7500 0.4294; neighbours 6 Se at 2.90–3.01 Å
Bi ×2 at 0.3749 0.7500 0.7133; neighbours 6 Se at 2.76–3.18 Å
Bi ×2 at 0.7775 0.2500 0.5327; neighbours 6 Se at 2.77–3.21 Å
Bi ×2 at 0.5535 0.7500 0.9411; neighbours 6 Se at 2.74–3.08 Å
Bi ×2 at 0.6924 0.7500 0.6704; neighbours 6 Se at 2.82–3.12 Å
Bi ×2 at 0.3816 0.7500 0.1914; neighbours 6 Se at 2.75–3.19 Å
Bi ×2 at 0.9230 0.7500 0.9360; neighbours 5 Se at 2.71–2.95 Å
Bi ×2 at 0.0623 0.7500 0.2324; neighbours 6 Se at 2.71–3.22 Å
Se ×2 at 0.1735 0.7500 0.3538; neighbours 4 Bi at 2.83–3.22 Å, 1 Cs at 3.64 Å
Se ×2 at 0.3029 0.7500 0.0844; neighbours 3 Bi at 2.75–2.97 Å
Se ×2 at 0.5988 0.7500 0.0512; neighbours 3 Bi at 2.74–2.95 Å, 2 Cs at 3.66 Å
Se ×2 at 0.3103 0.7500 0.5888; neighbours 4 Bi at 2.90–3.13 Å, 2 Cs at 3.87 Å
Se ×2 at 0.9094 0.7500 0.5229; neighbours 2 Bi at 2.77 Å, 3 Cs at 3.53–3.77 Å
Se ×2 at 0.5372 0.2500 0.6833; neighbours 6 Bi at 2.91–3.19 Å
Se ×2 at 0.2529 0.2500 0.7372; neighbours 2 Bi at 2.76 Å, 3 Cs at 3.54–3.79 Å
Se ×2 at 0.9865 0.7500 0.1271; neighbours 3 Bi at 2.71–2.95 Å, 2 Cs at 3.60 Å
Se ×2 at 0.8896 0.2500 0.0139; neighbours 3 Bi at 2.71–2.91 Å, 1 Cs at 3.63 Å
Se ×2 at 0.6034 0.7500 0.5491; neighbours 6 Bi at 2.99–3.21 Å
Se ×2 at 0.2381 0.2500 0.2183; neighbours 5 Bi at 2.82–3.22 Å
Se ×2 at 0.0569 0.7500 0.7396; neighbours 2 Bi at 2.77 Å, 3 Cs at 3.61–3.72 Å
Se ×2 at 0.4731 0.7500 0.8205; neighbours 4 Bi at 2.84–3.08 Å, 1 Cs at 3.63 Å
Volume 698.0 Å³ per formula unit, formation energy -11.62 eV per formula unit

Crystal structure (±0.03 eV/atom)

AgAsSe2
Space group R-3m (No. 166), 12 atoms in the conventional cell
Cell: a = 3.857 Å, c = 19.402 Å
Ag ×3 at 0.3333 0.6667 0.1667
As ×3 at 0.0000 0.0000 0.0000
Se ×6 at 0.0000 0.0000 0.2548
Volume 83.3 Å³ per formula unit, formation energy -0.092 eV/atom
Same arrangement of atoms: LiHoSe2, CuBiSe2, NaHoS2, CeSmO2